## Polymorphs of BaLaEuSbO6 (computed, from a machine-learned potential, ±1.5 kcal/mol)

a) F-43m, 157.3 Å³ per formula unit, energy above the lowest 12.1 kcal/mol
   Ba: 12 O at 3.03 Å
   La: 6 O at 2.32 Å
   Eu: 12 O at 3.03 Å
   Sb: 6 O at 1.97 Å
   O: 1 Sb at 1.97 Å, 1 La at 2.32 Å, 2 Eu at 3.03 Å, 2 Ba at 3.03 Å
b) P-1, 154.0 Å³ per formula unit, energy above the lowest 0.0 kcal/mol
   Ba: 11 O at 2.68–3.56 Å
   La: 6 O at 2.35–2.38 Å
   Eu: 8 O at 2.55–3.20 Å
   Sb: 6 O at 1.98–2.00 Å
   O: 1 Sb at 1.98–2.00 Å, 1 La at 2.35–2.38 Å, 1 to 2 Eu at 2.55–3.20 Å, 1 to 2 Ba at 2.68–3.56 Å

* * *

## Polymorphs of BaLaEuWO6

A) F-43m, 156.6 Å³ per formula unit, energy above the lowest 14.9 kcal/mol
   Ba: 12 O at 3.03 Å
   La: 6 O at 2.33 Å
   Eu: 12 O at 3.03 Å
   W: 6 O at 1.95 Å
   O: 1 W at 1.95 Å, 1 La at 2.33 Å, 2 Eu at 3.03 Å, 2 Ba at 3.03 Å
B) P4_2, 152.7 Å³ per formula unit, energy above the lowest 0.0 kcal/mol
   Ba: 10 O at 2.66–3.11 Å
   La: 6 O at 2.34–2.48 Å
   Eu: 8 O at 2.48–3.03 Å
   W: 6 O at 1.92–2.03 Å
   O: 1 W at 1.92–2.03 Å, 1 La at 2.34–2.48 Å, 1 to 2 Eu at 2.48–3.03 Å, 1 to 2 Ba at 2.66–3.11 Å